# Relaxed crystal structures (computed, machine-learned potential, ±0.05 eV/atom)

Fe7GeN6
Space group P-1 (No. 2), 56 atoms in the conventional cell
Cell: a = 6.708 Å, b = 7.725 Å, c = 10.769 Å, α = 85.88 °, β = 89.42 °, γ = 86.73 °
Fe ×2 at 0.6909 0.9285 0.0002; neighbours 5 N at 1.84–2.09 Å, 1 Fe at 2.52 Å
Fe ×2 at 0.8138 0.4673 0.4554; neighbours 3 N at 1.87–1.91 Å, 1 Ge at 2.41 Å, 3 Fe at 2.43–2.56 Å
Fe ×2 at 0.8016 0.5606 0.0708; neighbours 3 N at 1.84–1.93 Å, 3 Fe at 2.52–2.62 Å, 1 Ge at 2.67 Å
Fe ×2 at 0.6713 0.0552 0.4947; neighbours 4 N at 1.89–1.95 Å, 3 Fe at 2.50–2.66 Å, 1 Ge at 2.71 Å
Fe ×2 at 0.6854 0.7590 0.6680; neighbours 3 N at 1.85–1.93 Å, 4 Fe at 2.53–2.66 Å, 2 Ge at 2.60 Å
Fe ×2 at 0.9004 0.8170 0.2095; neighbours 4 N at 1.88–2.13 Å, 1 Ge at 2.38 Å, 1 Fe at 2.58 Å
Fe ×2 at 0.9173 0.2059 0.3309; neighbours 3 N at 1.88–1.98 Å, 2 Ge at 2.48–2.80 Å, 2 Fe at 2.56–2.66 Å
Fe ×2 at 0.5569 0.3483 0.8489; neighbours 3 N at 1.84–1.89 Å, 1 Ge at 2.49 Å, 2 Fe at 2.62 Å
Fe ×2 at 0.5581 0.6759 0.8983; neighbours 3 N at 1.84–1.92 Å, 1 Ge at 2.40 Å, 4 Fe at 2.52–2.66 Å
Fe ×2 at 0.8680 0.7748 0.4582; neighbours 4 N at 1.85–2.00 Å, 3 Fe at 2.43–2.56 Å
Fe ×2 at 0.8260 0.2408 0.0354; neighbours 5 N at 1.83–2.30 Å, 1 Fe at 2.52 Å
Fe ×2 at 0.5365 0.3508 0.5955; neighbours 4 N at 1.89–2.57 Å, 1 Fe at 2.55 Å, 1 Ge at 2.60 Å
Fe ×2 at 0.3962 0.9623 0.7614; neighbours 4 N at 1.86–2.02 Å, 2 Fe at 2.58–2.66 Å
Fe ×2 at 0.0969 0.4984 0.2439; neighbours 4 N at 1.88–1.92 Å, 1 Fe at 2.53 Å
Ge ×2 at 0.8020 0.0570 0.7316; neighbours 2 N at 1.91–1.95 Å, 4 Fe at 2.38–2.80 Å
Ge ×2 at 0.6299 0.4100 0.2728; neighbours 1 N at 2.10 Å, 7 Fe at 2.40–2.67 Å
N ×2 at 0.6606 0.8723 0.8209; neighbours 4 Fe at 1.84–2.02 Å, 1 Ge at 1.95 Å
N ×2 at 0.9012 0.6270 0.3294; neighbours 4 Fe at 1.86–1.88 Å
N ×2 at 0.9000 0.3625 0.1773; neighbours 4 Fe at 1.91–1.98 Å, 1 Ge at 2.10 Å
N ×2 at 0.5470 0.1803 0.7310; neighbours 3 Fe at 1.88–2.02 Å, 1 Ge at 1.91 Å
N ×2 at 0.5830 0.8179 0.5106; neighbours 5 Fe at 1.85–2.00 Å
N ×2 at 0.9230 0.7679 0.0408; neighbours 4 Fe at 1.84–1.97 Å
N ×2 at 0.8639 0.2309 0.5007; neighbours 5 Fe at 1.85–2.57 Å
N ×2 at 0.5649 0.1822 0.9799; neighbours 5 Fe at 1.84–2.09 Å
N ×2 at 0.7273 0.5238 0.6183; neighbours 4 Fe at 1.90–1.93 Å
N ×2 at 0.8154 0.0313 0.1255; neighbours 4 Fe at 1.83–1.89 Å
N ×2 at 0.8134 0.9797 0.3544; neighbours 5 Fe at 1.89–2.13 Å
N ×2 at 0.7512 0.4883 0.9087; neighbours 5 Fe at 1.89–2.30 Å
Volume 138.9 Å³ per formula unit, formation energy 0.284 eV/atom

FeGeN2
Space group Pbca (No. 61), 64 atoms in the conventional cell
Cell: a = 5.258 Å, b = 10.523 Å, c = 13.487 Å
Fe ×8 at 0.2013 0.4673 0.4383; neighbours 4 N at 2.00–2.16 Å
Fe ×8 at 0.2820 0.7708 0.3089; neighbours 4 N at 2.03–2.24 Å
Ge ×8 at 0.1628 0.5311 0.1867; neighbours 4 N at 1.85 Å
Ge ×8 at 0.2873 0.7866 0.0611; neighbours 4 N at 1.84–1.87 Å
N ×8 at 0.1690 0.9752 0.2988; neighbours 2 Ge at 1.85 Å, 2 Fe at 2.00–2.24 Å
N ×8 at 0.1392 0.7787 0.4488; neighbours 2 Ge at 1.84–1.86 Å, 2 Fe at 2.03–2.16 Å
N ×8 at 0.2004 0.9565 0.0746; neighbours 2 Ge at 1.85 Å, 2 Fe at 2.01–2.12 Å
N ×8 at 0.1625 0.7073 0.1750; neighbours 2 Ge at 1.86 Å, 2 Fe at 2.03–2.12 Å
Volume 46.6 Å³ per formula unit, formation energy -0.023 eV/atom

Fe6Ge2N
Space group P4/mmm (No. 123), 9 atoms in the conventional cell
Cell: a = 3.785 Å, c = 7.215 Å
Fe ×2 at 0.0000 0.5000 0.0000; neighbours 2 N at 1.89 Å, 4 Ge at 2.66 Å
Fe ×2 at 0.0000 0.5000 0.5000; neighbours 8 Fe at 2.52–2.68 Å, 4 Ge at 2.57 Å
Fe ×2 at 0.5000 0.5000 0.7305; neighbours 1 N at 1.94 Å, 4 Fe at 2.52 Å, 4 Ge at 2.68 Å
Ge ×2 at 0.0000 0.0000 0.7404; neighbours 12 Fe at 2.57–2.68 Å
N ×1 at 0.5000 0.5000 0.0000; neighbours 6 Fe at 1.89–1.94 Å
Volume 103.3 Å³ per formula unit, formation energy -0.034 eV/atom

Fe3Ge8N8
Space group C2/m (No. 12), 38 atoms in the conventional cell
Cell: a = 20.128 Å, b = 2.993 Å, c = 8.058 Å, β = 91.30 °
Fe ×2 at 0.5000 0.0000 0.5000; neighbours 6 Ge at 2.31–2.47 Å, 2 Fe at 2.99 Å
Fe ×4 at 0.1766 0.0000 0.2851; neighbours 2 N at 1.96–2.02 Å, 2 Ge at 2.62 Å
Ge ×4 at 0.0166 0.0000 0.2605; neighbours 3 N at 1.88–2.11 Å, 2 Fe at 2.47 Å
Ge ×4 at 0.3874 0.0000 0.4370; neighbours 3 N at 1.92–2.19 Å, 1 Fe at 2.31 Å
Ge ×4 at 0.4036 0.0000 0.0243; neighbours 4 N at 1.82–1.88 Å
Ge ×4 at 0.2825 0.5000 0.2544; neighbours 3 N at 1.96 Å, 2 Fe at 2.62 Å
N ×4 at 0.1020 0.0000 0.1127; neighbours 3 Ge at 1.86–2.11 Å, 1 Fe at 2.02 Å
N ×4 at 0.1705 0.0000 0.5281; neighbours 3 Ge at 1.92–1.97 Å, 1 Fe at 1.96 Å
N ×4 at 0.3394 0.0000 0.1899; neighbours 4 Ge at 1.88–2.19 Å
N ×4 at 0.4795 0.0000 0.1522; neighbours 3 Ge at 1.82–1.88 Å
Volume 242.7 Å³ per formula unit, formation energy 0.186 eV/atom

FeGe7N10
Space group Pc (No. 7), 36 atoms in the conventional cell
Cell: a = 6.911 Å, b = 7.264 Å, c = 10.167 Å, β = 104.15 °
Fe ×2 at 0.9935 0.9135 0.7022; neighbours 4 N at 2.06–2.35 Å
Ge ×2 at 0.5438 0.9805 0.8209; neighbours 4 N at 1.81–1.95 Å, 1 Ge at 2.75 Å
Ge ×2 at 0.3368 0.0198 0.0186; neighbours 4 N at 1.79–1.90 Å, 1 Ge at 2.75 Å
Ge ×2 at 0.1119 0.3972 0.0726; neighbours 4 N at 1.83 Å
Ge ×2 at 0.6609 0.3566 0.9930; neighbours 4 N at 1.80–1.85 Å
Ge ×2 at 0.8441 0.6158 0.8114; neighbours 4 N at 1.82–1.89 Å
Ge ×2 at 0.3028 0.6238 0.8804; neighbours 4 N at 1.81–1.84 Å
Ge ×2 at 0.4895 0.3637 0.6846; neighbours 4 N at 1.80–1.83 Å
N ×2 at 0.7635 0.8566 0.8035; neighbours 2 Ge at 1.81–1.83 Å, 1 Fe at 2.13 Å
N ×2 at 0.5478 0.1327 0.9682; neighbours 3 Ge at 1.80–1.86 Å
N ×2 at 0.3026 0.8755 0.8583; neighbours 3 Ge at 1.84–1.95 Å, 1 Fe at 2.35 Å
N ×2 at 0.1310 0.1484 0.0492; neighbours 2 Ge at 1.79–1.83 Å, 1 Fe at 2.06 Å
N ×2 at 0.2964 0.5130 0.7201; neighbours 3 Ge at 1.81–1.83 Å
N ×2 at 0.4398 0.1202 0.6696; neighbours 3 Ge at 1.80–1.84 Å
N ×2 at 0.8832 0.3770 0.1342; neighbours 3 Ge at 1.83–1.89 Å, 1 Fe at 2.29 Å
N ×2 at 0.0793 0.5721 0.9384; neighbours 3 Ge at 1.82–1.84 Å
N ×2 at 0.7071 0.4057 0.8252; neighbours 3 Ge at 1.82–1.85 Å
N ×2 at 0.5084 0.5510 0.0190; neighbours 3 Ge at 1.82 Å
Volume 247.5 Å³ per formula unit, formation energy 0.037 eV/atom

FeGeN2
Space group P2_1/c (No. 14), 16 atoms in the conventional cell
Cell: a = 5.537 Å, b = 6.480 Å, c = 5.411 Å, β = 92.81 °
Fe ×4 at 0.3313 0.8688 0.5971; neighbours 4 N at 2.01–2.09 Å
Ge ×4 at 0.1642 0.3638 0.5901; neighbours 4 N at 1.84–1.90 Å, 1 Ge at 2.68 Å
N ×4 at 0.1783 0.8800 0.9312; neighbours 2 Ge at 1.87–1.90 Å, 2 Fe at 2.01–2.03 Å
N ×4 at 0.2924 0.3501 0.9103; neighbours 2 Ge at 1.84 Å, 2 Fe at 2.09 Å
Volume 48.5 Å³ per formula unit, formation energy 0.004 eV/atom

Fe5Ge2N6
Space group C2/c (No. 15), 52 atoms in the conventional cell
Cell: a = 13.737 Å, b = 5.286 Å, c = 10.279 Å, β = 115.71 °
Fe ×8 at 0.8460 0.1828 0.4211; neighbours 3 N at 1.89–1.94 Å, 1 Fe at 2.52 Å
Fe ×8 at 0.4740 0.8156 0.0674; neighbours 4 N at 1.92–2.03 Å, 2 Fe at 2.52–2.66 Å
Fe ×4 at 0.5000 0.3762 0.2500; neighbours 4 N at 1.92–2.05 Å
Ge ×8 at 0.7731 0.0720 0.1139; neighbours 3 N at 1.90–1.95 Å, 1 Ge at 2.85 Å
N ×8 at 0.5969 0.6421 0.2200; neighbours 1 Ge at 1.90 Å, 3 Fe at 1.94–2.05 Å
N ×8 at 0.4648 0.1757 0.0801; neighbours 4 Fe at 1.89–2.03 Å
N ×8 at 0.3273 0.6555 0.9729; neighbours 2 Fe at 1.91–2.00 Å, 2 Ge at 1.93–1.95 Å
Volume 168.1 Å³ per formula unit, formation energy 0.308 eV/atom

NbFe6Ge6
Space group P6/mmm (No. 191), 13 atoms in the conventional cell
Cell: a = 5.008 Å, c = 8.060 Å
Nb ×1 at 0.0000 0.0000 0.0000; neighbours 8 Ge at 2.71–2.89 Å, 12 Fe at 3.21 Å
Fe ×6 at 0.0000 0.5000 0.7506; neighbours 6 Ge at 2.48–2.60 Å, 4 Fe at 2.50 Å, 2 Nb at 3.21 Å
Ge ×2 at 0.0000 0.0000 0.6636; neighbours 6 Fe at 2.60 Å, 1 Ge at 2.64 Å, 1 Nb at 2.71 Å
Ge ×2 at 0.3333 0.6667 0.5000; neighbours 6 Fe at 2.48 Å
Ge ×2 at 0.3333 0.6667 0.0000; neighbours 6 Fe at 2.48 Å, 3 Nb at 2.89 Å
Volume 175.0 Å³ per formula unit, formation energy -0.162 eV/atom
Same arrangement of atoms: TbCo6Ge6, TmMn6Ge6, LuCo6Ge6, YCr6Ge6

* * *

# Relaxed crystal structures (±5 kJ/mol per atom)

### Nb9Fe3Ge2
Space group Fmmm (No. 69), 112 atoms in the conventional cell
Cell: a = 5.050 Å, b = 18.666 Å, c = 18.859 Å
Nb ×8; neighbours 10 Nb at 2.47–3.15 Å, 2 Ge at 2.79 Å, 2 Fe at 2.81 Å
Nb ×16; neighbours 10 Nb at 2.65–3.44 Å, 2 Ge at 2.74 Å, 3 Fe at 2.79 Å
Nb ×16; neighbours 10 Nb at 2.71–3.44 Å, 3 Ge at 2.73–2.81 Å, 2 Fe at 2.77 Å
Nb ×16; neighbours 9 Nb at 2.58–3.15 Å, 4 Fe at 2.77–2.84 Å, 1 Ge at 2.82 Å
Nb ×16; neighbours 9 Nb at 2.63–3.13 Å, 3 Fe at 2.82–2.84 Å, 2 Ge at 2.85 Å
Fe ×8; neighbours 2 Fe at 2.49 Å, 10 Nb at 2.79–2.84 Å
Fe ×8; neighbours 4 Fe at 2.49–2.53 Å, 8 Nb at 2.77–2.79 Å
Fe ×8; neighbours 2 Fe at 2.53 Å, 2 Ge at 2.57 Å, 8 Nb at 2.77–2.82 Å
Ge ×8; neighbours 2 Ge at 2.53 Å, 8 Nb at 2.73 Å
Ge ×8; neighbours 2 Fe at 2.57 Å, 10 Nb at 2.79–2.85 Å
Volume 222.2 Å³ per formula unit, formation energy -360 kJ/mol

---

### NdFeGe
Space group P-6m2 (No. 187), 3 atoms in the conventional cell
Cell: a = 4.235 Å, c = 3.954 Å
Nd ×1; neighbours 6 Ge at 3.14 Å, 6 Fe at 3.14 Å, 8 Nd at 3.95–4.24 Å
Fe ×1; neighbours 3 Ge at 2.45 Å, 6 Nd at 3.14 Å
Ge ×1; neighbours 3 Fe at 2.45 Å, 6 Nd at 3.14 Å
Volume 61.4 Å³ per formula unit, formation energy -132 kJ/mol
Same arrangement of atoms: YZnSi, CaCuSi, LaFeGe, HoCuGe

---

### FeNiGe
Space group P6_3/mmc (No. 194), 6 atoms in the conventional cell
Cell: a = 4.059 Å, c = 5.085 Å
Fe ×2; neighbours 2 Fe at 2.54 Å, 6 Ge at 2.67 Å, 6 Ni at 2.67 Å
Ni ×2; neighbours 5 Ge at 2.34–2.54 Å, 6 Fe at 2.67 Å
Ge ×2; neighbours 5 Ni at 2.34–2.54 Å, 6 Fe at 2.67 Å
Volume 36.3 Å³ per formula unit, formation energy -55 kJ/mol
Same arrangement of atoms: TiAuAl, FeNiSn

---

### FeNiGe
Space group P6_3/mmc (No. 194), 6 atoms in the conventional cell
Cell: a = 4.082 Å, c = 4.971 Å
Fe ×2; neighbours 5 Ge at 2.36–2.49 Å, 6 Ni at 2.66 Å, 6 Fe at 3.43 Å
Ni ×2; neighbours 2 Ni at 2.49 Å, 6 Ge at 2.66 Å, 6 Fe at 2.66 Å
Ge ×2; neighbours 5 Fe at 2.36–2.49 Å, 6 Ni at 2.66 Å
Volume 35.9 Å³ per formula unit, formation energy -19 kJ/mol